Relaxed crystal structures (computed, ±3 kJ/mol per atom)

### Na2CoVF7
Space group C2/c (No. 15), 176 atoms in the conventional cell
Cell: a = 12.573 Å, b = 7.325 Å, c = 24.409 Å, β = 99.67 °
Na ×4 at 0.5000 0.5000 0.0000; neighbours 8 F at 2.41–2.77 Å
Na ×4 at 0.5000 0.0000 0.0000; neighbours 8 F at 2.18–2.81 Å
Na ×4 at 0.2500 0.2500 0.5000; neighbours 8 F at 2.41–2.82 Å
Na ×4 at 0.5000 0.2846 0.2500; neighbours 8 F at 2.36–2.80 Å
Na ×8 at 0.2518 0.0468 0.2508; neighbours 8 F at 2.27–2.87 Å
Na ×8 at 0.8768 0.0202 0.1212; neighbours 7 F at 2.14–2.68 Å
V ×4 at 0.7500 0.7500 0.0000; neighbours 6 F at 1.91–1.95 Å
V ×4 at 0.5000 0.7472 0.2500; neighbours 6 F at 1.91–1.95 Å
V ×8 at 0.6254 0.2630 0.1251; neighbours 6 F at 1.92–1.95 Å
Co ×8 at 0.3765 0.0094 0.1283; neighbours 6 F at 1.97–2.02 Å
Co ×8 at 0.6257 0.7616 0.1252; neighbours 6 F at 1.98–2.02 Å
F ×8 at 0.3365 0.0809 0.0475; neighbours 1 V at 1.91 Å, 1 Co at 2.02 Å, 2 Na at 2.59–2.82 Å
F ×8 at 0.4183 0.9463 0.2099; neighbours 1 V at 1.95 Å, 1 Co at 2.02 Å, 2 Na at 2.57–2.80 Å
F ×8 at 0.4838 0.2169 0.1414; neighbours 1 V at 1.92 Å, 1 Co at 2.02 Å, 2 Na at 2.60–2.67 Å
F ×8 at 0.2681 0.8052 0.1099; neighbours 1 V at 1.92 Å, 1 Co at 2.02 Å, 2 Na at 2.48–2.68 Å
F ×8 at 0.6365 0.7796 0.0443; neighbours 1 V at 1.94 Å, 1 Co at 2.01 Å, 2 Na at 2.47–2.77 Å
F ×8 at 0.6119 0.7483 0.2061; neighbours 1 V at 1.91 Å, 1 Co at 2.01 Å, 2 Na at 2.41–2.87 Å
F ×8 at 0.0680 0.0067 0.1071; neighbours 1 V at 1.95 Å, 1 Co at 2.02 Å, 2 Na at 2.49–2.61 Å
F ×8 at 0.6808 0.0175 0.1422; neighbours 1 V at 1.95 Å, 1 Co at 2.02 Å, 2 Na at 2.60–2.62 Å
F ×8 at 0.2748 0.1799 0.1545; neighbours 2 Co at 1.97 Å, 1 Na at 2.61 Å
F ×8 at 0.4730 0.8326 0.1004; neighbours 2 Co at 1.97 Å, 2 Na at 2.68–2.81 Å
F ×8 at 0.8304 0.9627 0.0319; neighbours 1 V at 1.95 Å, 3 Na at 2.20–2.41 Å
F ×8 at 0.0824 0.0537 0.2905; neighbours 1 V at 1.93 Å, 3 Na at 2.14–2.48 Å
F ×8 at 0.6654 0.3068 0.2042; neighbours 1 V at 1.94 Å, 3 Na at 2.27–2.53 Å
F ×8 at 0.5887 0.2242 0.0454; neighbours 1 V at 1.94 Å, 3 Na at 2.18–2.48 Å
Volume 138.5 Å³ per formula unit, formation energy −3090 kJ/mol

---

### Mg14FeCO16
Space group Pmm2 (No. 25), 32 atoms in the conventional cell
Cell: a = 8.481 Å, b = 8.542 Å, c = 4.151 Å
Mg ×1 at 0.0000 0.0000 0.9979; neighbours 6 O at 2.06–2.11 Å
Mg ×1 at 0.5000 0.0000 0.9971; neighbours 6 O at 2.01–2.13 Å
Mg ×2 at 0.2375 0.5000 0.4950; neighbours 6 O at 2.01–2.31 Å
Mg ×2 at 0.2479 0.0000 0.4980; neighbours 6 O at 2.08–2.18 Å
Mg ×2 at 0.0000 0.7509 0.4980; neighbours 6 O at 2.08–2.16 Å
Mg ×2 at 0.5000 0.7640 0.4951; neighbours 6 O at 2.02–2.33 Å
Mg ×4 at 0.2529 0.7487 0.9984; neighbours 6 O at 2.07–2.15 Å
Fe ×1 at 0.0000 0.5000 0.9973; neighbours 6 O at 2.01–2.21 Å
C ×1 at 0.5000 0.5000 0.9321; neighbours 1 O at 1.21 Å
O ×2 at 0.0000 0.7583 0.9979; neighbours 5 Mg at 2.06–2.15 Å, 1 Fe at 2.21 Å
O ×2 at 0.5000 0.7653 0.9983; neighbours 5 Mg at 2.01–2.10 Å
O ×4 at 0.2541 0.7450 0.4979; neighbours 6 Mg at 2.07–2.18 Å
O ×1 at 0.0000 0.5000 0.4975; neighbours 4 Mg at 2.01–2.14 Å, 2 Fe at 2.07 Å
O ×1 at 0.5000 0.5000 0.6401; neighbours 1 C at 1.21 Å, 4 Mg at 2.31–2.33 Å
O ×1 at 0.0000 0.0000 0.4979; neighbours 6 Mg at 2.08–2.13 Å
O ×1 at 0.5000 0.0000 0.4976; neighbours 6 Mg at 2.02–2.14 Å
O ×2 at 0.2366 0.5000 0.9985; neighbours 1 Fe at 2.01 Å, 4 Mg at 2.06–2.13 Å
O ×2 at 0.2488 0.0000 0.9979; neighbours 6 Mg at 2.08–2.15 Å
Volume 300.8 Å³ per formula unit, formation energy −8469 kJ/mol

---

### Li2CrSi6O15
Space group Imma (No. 74), 96 atoms in the conventional cell
Cell: a = 7.706 Å, b = 14.572 Å, c = 9.804 Å
Li ×8 at 0.7500 0.4939 0.2500; neighbours 6 O at 2.02–2.37 Å
Cr ×4 at 0.5000 0.5000 0.0000; neighbours 6 O at 1.90 Å
Si ×8 at 0.0000 0.6497 0.7704; neighbours 4 O at 1.57–1.63 Å
Si ×16 at 0.1913 0.3530 0.9633; neighbours 4 O at 1.60–1.63 Å
O ×4 at 0.5000 0.7500 0.7986; neighbours 2 Si at 1.61 Å
O ×8 at 0.5000 0.5666 0.8322; neighbours 1 Si at 1.57 Å, 1 Cr at 1.91 Å, 2 Li at 2.27 Å
O ×16 at 0.1667 0.6391 0.8719; neighbours 2 Si at 1.63 Å, 1 Li at 2.37 Å
O ×8 at 0.0000 0.3721 0.8973; neighbours 2 Si at 1.63 Å
O ×16 at 0.8246 0.5702 0.4122; neighbours 1 Si at 1.60 Å, 1 Cr at 1.90 Å, 1 Li at 2.02 Å
O ×8 at 0.7473 0.2500 0.9258; neighbours 2 Si at 1.62 Å
Volume 275.2 Å³ per formula unit, formation energy −6677 kJ/mol